Relaxed crystal structure (calculated, ±5 kJ/mol per atom)

### Li3CeGa8
Space group P-6m2 (No. 187), 12 atoms in the conventional cell
Cell: a = 4.307 Å, c = 13.478 Å
Li ×2 at 0.3333 0.6667 0.7319
Li ×1 at 0.3333 0.6667 0.5000
Ce ×1 at 0.3333 0.6667 0.0000
Ga ×2 at 0.6667 0.3333 0.8708
Ga ×2 at 0.6667 0.3333 0.6006
Ga ×2 at 0.0000 0.0000 0.8417
Ga ×2 at 0.0000 0.0000 0.6413
Volume 216.5 Å³ per formula unit, formation energy -478 kJ/mol